## Relaxed crystal structures (calculated, ±0.7 kcal/mol per atom)

Na2NiO2
Space group Immm (No. 71), 10 atoms in the conventional cell
Cell: a = 2.839 Å, b = 4.502 Å, c = 9.553 Å
Na ×4; neighbours 4 O at 2.29 Å
Ni ×2; neighbours 4 O at 1.89 Å
O ×4; neighbours 2 Ni at 1.89 Å, 4 Na at 2.29 Å
Volume 61.1 Å³ per formula unit, formation energy -167 kcal/mol

BaEuYCrO6
Space group F-43m (No. 216), 40 atoms in the conventional cell
Cell: a = 8.101 Å
Ba ×4; neighbours 12 O at 2.87 Å
Eu ×4; neighbours 12 O at 2.87 Å
Y ×4; neighbours 6 O at 2.17 Å
Cr ×4; neighbours 6 O at 1.88 Å
O ×24; neighbours 1 Cr at 1.88 Å, 1 Y at 2.17 Å, 2 Eu at 2.87 Å, 2 Ba at 2.87 Å
Volume 132.9 Å³ per formula unit, formation energy -677 kcal/mol
Same arrangement of atoms: NaPrMnWO6, PrEuZrVO6, BaSrDyMnO6, BaNdEuSbO6